Relaxed crystal structures (computed, ±0.05 eV/atom)

### Rb2Pd
Space group Fm-3m (No. 225), 12 atoms in the conventional cell
Cell: a = 8.024 Å
Rb ×8 at 0.2500 0.7500 0.7500; neighbours 4 Pd at 3.47 Å, 6 Rb at 4.01 Å
Pd ×4 at 0.5000 0.0000 0.0000; neighbours 8 Rb at 3.47 Å
Volume 129.2 Å³ per formula unit, formation energy 0.138 eV/atom
Same arrangement of atoms: AuAl2, PtAl2, Be2B, K2Te

---

### Rb2Pd
Space group Fm-3m (No. 225), 12 atoms in the conventional cell
Cell: a = 8.015 Å
Rb ×8 at 0.2500 0.2500 0.7500; neighbours 4 Pd at 3.47 Å, 6 Rb at 4.01 Å
Pd ×4 at 0.0000 0.0000 0.5000; neighbours 8 Rb at 3.47 Å
Volume 128.7 Å³ per formula unit, formation energy 0.139 eV/atom
Same arrangement of atoms: Mg2Si, Be2B, K2Te, CuAl2

---

### Rb2PdSe2
Space group Immm (No. 71), 10 atoms in the conventional cell
Cell: a = 3.766 Å, b = 7.548 Å, c = 9.983 Å
Rb ×4 at 0.0000 0.0000 0.1943; neighbours 6 Se at 3.45 Å
Pd ×2 at 0.5000 0.0000 0.5000; neighbours 4 Se at 2.49 Å
Se ×4 at 0.5000 0.7153 0.0000; neighbours 2 Pd at 2.49 Å, 6 Rb at 3.45 Å
Volume 141.9 Å³ per formula unit, formation energy -1.039 eV/atom

---

### Rb2Pd3Se2
Space group P-1 (No. 2), 28 atoms in the conventional cell
Cell: a = 7.923 Å, b = 8.346 Å, c = 12.692 Å, α = 82.18 °, β = 71.96 °, γ = 64.55 °
Rb ×2 at 0.4478 0.7489 0.5357; neighbours 6 Se at 3.27–4.33 Å
Rb ×2 at 0.0431 0.2559 0.4459; neighbours 5 Se at 3.48–4.09 Å
Rb ×2 at 0.7434 0.7595 0.0517; neighbours 5 Se at 3.37–4.08 Å
Rb ×2 at 0.2560 0.7478 0.0391; neighbours 6 Se at 3.36–4.32 Å
Pd ×2 at 0.3557 0.9039 0.7734; neighbours 3 Se at 2.46–2.67 Å
Pd ×2 at 0.4736 0.5330 0.7672; neighbours 3 Se at 2.42–2.57 Å
Pd ×2 at 0.8124 0.5359 0.2695; neighbours 2 Se at 2.41 Å
Pd ×2 at 0.3321 0.0327 0.2309; neighbours 2 Se at 2.40 Å
Pd ×2 at 0.1197 0.5954 0.2763; neighbours 3 Se at 2.47–2.63 Å
Pd ×2 at 0.0068 0.9700 0.2670; neighbours 3 Se at 2.42–2.55 Å
Se ×2 at 0.2248 0.1836 0.6734; neighbours 4 Pd at 2.41–2.55 Å, 5 Rb at 3.27–4.27 Å
Se ×2 at 0.6843 0.2403 0.6894; neighbours 4 Pd at 2.40–2.63 Å, 6 Rb at 3.31–4.30 Å
Se ×2 at 0.6534 0.6845 0.8242; neighbours 4 Pd at 2.41–2.57 Å, 5 Rb at 3.36–4.33 Å
Se ×2 at 0.1207 0.7368 0.8120; neighbours 4 Pd at 2.41–2.67 Å, 6 Rb at 3.40–4.32 Å
Volume 180.2 Å³ per formula unit, formation energy -0.591 eV/atom

---

### Rb2Pd3USe6
Space group Fmmm (No. 69), 96 atoms in the conventional cell
Cell: a = 10.002 Å, b = 14.890 Å, c = 17.361 Å
Rb ×8 at 0.7500 0.2500 0.2500; neighbours 8 Se at 3.34 Å
Rb ×8 at 0.5000 0.8038 0.0000; neighbours 10 Se at 3.67–3.81 Å
U ×8 at 0.5000 0.0000 0.3319; neighbours 6 Se at 2.83–2.86 Å
Pd ×16 at 0.8375 0.0000 0.3424; neighbours 4 Se at 2.46 Å
Pd ×8 at 0.1727 0.0000 0.0000; neighbours 4 Se at 2.45 Å
Se ×32 at 0.6911 0.1153 0.4000; neighbours 2 Pd at 2.45–2.47 Å, 1 U at 2.83 Å, 3 Rb at 3.34–3.81 Å
Se ×16 at 0.5000 0.1138 0.1994; neighbours 2 Pd at 2.46 Å, 1 U at 2.86 Å, 3 Rb at 3.34–3.67 Å
Volume 323.2 Å³ per formula unit, formation energy -1.029 eV/atom

---

### Rb2Pd4U6Se17
Space group P4/mnc (No. 128), 58 atoms in the conventional cell
Cell: a = 10.653 Å, c = 13.273 Å
Rb ×4 at 0.5000 0.5000 0.2266; neighbours 9 Se at 3.38–3.63 Å
U ×8 at 0.6225 0.7428 0.5000; neighbours 7 Se at 2.80–2.93 Å
U ×4 at 0.0000 0.5000 0.2500; neighbours 8 Se at 2.89–2.98 Å
Pd ×8 at 0.9296 0.6431 0.5000; neighbours 4 Se at 2.46–2.48 Å
Se ×16 at 0.7775 0.5891 0.3658; neighbours 1 Pd at 2.48 Å, 3 U at 2.90–2.98 Å, 1 Rb at 3.61 Å
Se ×16 at 0.5746 0.7848 0.1317; neighbours 1 Pd at 2.46 Å, 2 U at 2.80–2.89 Å, 1 Rb at 3.38 Å
Se ×2 at 0.5000 0.5000 0.5000; neighbours 4 U at 2.90 Å, 2 Rb at 3.63 Å
Volume 753.1 Å³ per formula unit, formation energy -1.291 eV/atom

---

### Ta2RePd
Space group Pm (No. 6), 4 atoms in the conventional cell
Cell: a = 2.762 Å, b = 4.674 Å, c = 5.044 Å, β = 96.47 °
Ta ×1 at 0.1497 0.0000 0.7869; neighbours 4 Re at 2.63–3.12 Å, 8 Ta at 2.76–4.10 Å, 4 Pd at 2.78–2.94 Å
Ta ×1 at 0.3708 0.5000 0.4571; neighbours 4 Pd at 2.65–3.24 Å, 4 Re at 2.71–2.99 Å, 8 Ta at 2.76–4.10 Å
Re ×1 at 0.7305 0.0000 0.2921; neighbours 8 Ta at 2.63–3.12 Å, 2 Re at 2.76 Å, 2 Pd at 2.87 Å
Pd ×1 at 0.7490 0.5000 0.9639; neighbours 8 Ta at 2.65–3.24 Å, 2 Pd at 2.76 Å, 2 Re at 2.87 Å
Volume 64.7 Å³ per formula unit, formation energy -0.146 eV/atom

---

### Ti2RePd
Space group Fm-3m (No. 225), 16 atoms in the conventional cell
Cell: a = 6.224 Å
Ti ×8 at 0.7500 0.7500 0.7500; neighbours 4 Pd at 2.69 Å, 4 Re at 2.69 Å, 6 Ti at 3.11 Å
Re ×4 at 0.5000 0.5000 0.5000; neighbours 8 Ti at 2.69 Å, 6 Pd at 3.11 Å
Pd ×4 at 0.5000 0.0000 0.5000; neighbours 8 Ti at 2.69 Å, 6 Re at 3.11 Å
Volume 60.3 Å³ per formula unit, formation energy -0.448 eV/atom
Same arrangement of atoms: MgErAg2, Ti2MnZn, Ni2CuGa, CrTc2Al